# Relaxed crystal structures (calculated, ±0.03 eV per atom)

LiCuCO3
Space group P-6 (No. 174), 18 atoms in the conventional cell
Cell: a = 8.196 Å, c = 2.974 Å
Li ×3 at 0.3288 0.2959 0.5000
Cu ×3 at 0.0234 0.3583 0.0000
C ×1 at 0.3333 0.6667 0.5000
C ×1 at 0.0000 0.0000 0.0000
C ×1 at 0.6667 0.3333 0.0000
O ×3 at 0.0545 0.8778 0.0000
O ×3 at 0.1521 0.5831 0.5000
O ×3 at 0.4874 0.2634 0.0000
Volume 57.7 Å³ per formula unit, formation energy -9.18 eV per formula unit

LiCuCO3
Space group P2_1/c (No. 14), 24 atoms in the conventional cell
Cell: a = 5.083 Å, b = 8.697 Å, c = 6.633 Å, β = 120.14 °
Li ×4 at 0.3253 0.2271 0.7970
Cu ×4 at 0.7544 0.4365 0.2122
C ×4 at 0.7608 0.1108 0.2147
O ×4 at 0.5878 0.2328 0.1588
O ×4 at 0.3281 0.0135 0.7435
O ×4 at 0.0182 0.1221 0.2214
Volume 63.4 Å³ per formula unit, formation energy -9.23 eV per formula unit

LiCu2C2O6
Space group P-1 (No. 2), 11 atoms in the conventional cell
Cell: a = 4.730 Å, b = 4.813 Å, c = 5.740 Å, α = 106.66 °, β = 90.09 °, γ = 118.99 °
Li ×1 at 0.5000 0.5000 0.0000
Cu ×2 at 0.2463 0.0580 0.4151
C ×2 at 0.8918 0.2932 0.2445
O ×2 at 0.1672 0.3004 0.2378
O ×2 at 0.6516 0.0468 0.3052
O ×2 at 0.8477 0.5104 0.2016
Volume 108.0 Å³ per formula unit, formation energy -15.23 eV per formula unit

LiCu3C3O9
Space group P1 (No. 1), 32 atoms in the conventional cell
Cell: a = 6.541 Å, b = 7.951 Å, c = 8.042 Å, α = 60.48 °, β = 77.96 °, γ = 83.72 °
Li ×1 at 0.1381 0.9171 0.7346
Li ×1 at 0.4411 0.3190 0.9727
Cu ×1 at 0.6321 0.9985 0.3773
Cu ×1 at 0.1086 0.0205 0.3288
Cu ×1 at 0.3799 0.6725 0.0581
Cu ×1 at 0.8737 0.6888 0.0994
Cu ×1 at 0.7763 0.3700 0.6107
Cu ×1 at 0.2793 0.3712 0.6093
C ×1 at 0.9702 0.6747 0.6423
C ×1 at 0.4520 0.6575 0.6633
C ×1 at 0.7483 0.0408 0.9857
C ×1 at 0.2615 0.0300 0.9704
C ×1 at 0.7688 0.2925 0.3609
C ×1 at 0.2637 0.2957 0.3572
O ×1 at 0.3328 0.9425 0.8737
O ×1 at 0.8732 0.9538 0.9068
O ×1 at 0.9032 0.8428 0.5093
O ×1 at 0.4091 0.8398 0.5578
O ×1 at 0.0316 0.6667 0.7814
O ×1 at 0.4693 0.5878 0.8373
O ×1 at 0.2072 0.9277 0.1546
O ×1 at 0.6662 0.9440 0.1656
O ×1 at 0.9794 0.5288 0.6107
O ×1 at 0.4811 0.5488 0.5808
O ×1 at 0.6989 0.2195 0.8871
O ×1 at 0.2456 0.2157 0.8877
O ×1 at 0.8535 0.4494 0.3250
O ×1 at 0.3447 0.4534 0.3182
O ×1 at 0.6642 0.1958 0.5317
O ×1 at 0.1652 0.1952 0.5307
O ×1 at 0.7966 0.2299 0.2391
O ×1 at 0.2848 0.2370 0.2323
Volume 178.0 Å³ per formula unit, formation energy -20.53 eV per formula unit